## Crystal structures (calculated, ±1.2 kcal/mol per atom)

LiSr2H8O6
Space group Pm (No. 6), 17 atoms in the conventional cell
Cell: a = 6.636 Å, b = 3.487 Å, c = 7.581 Å, β = 90.80 °
Sr ×1 at 0.5554 0.5000 0.7768
Sr ×1 at 0.4297 0.5000 0.2821
Li ×1 at 0.0309 0.5000 0.1144
H ×2 at 0.0451 0.2865 0.8196
H ×2 at 0.8698 0.7201 0.3718
H ×1 at 0.8743 0.0000 0.6494
H ×1 at 0.2369 0.0000 0.0573
H ×1 at 0.2834 0.0000 0.5515
H ×1 at 0.6891 0.0000 0.0435
O ×1 at 0.1348 0.5000 0.8576
O ×1 at 0.8210 0.5000 0.2986
O ×1 at 0.8385 0.0000 0.7742
O ×1 at 0.1675 0.0000 0.1684
O ×1 at 0.4298 0.0000 0.5422
O ×1 at 0.5436 0.0000 0.0407
Volume 175.4 Å³ per formula unit, formation energy -607 kcal/mol

Li3Mn2P5O16
Space group P2/c (No. 13), 52 atoms in the conventional cell
Cell: a = 5.008 Å, b = 6.941 Å, c = 18.018 Å, β = 93.41 °
Li ×4 at 0.7573 0.3328 0.0359
Li ×2 at 0.0000 0.9853 0.2500
Mn ×4 at 0.7664 0.8317 0.0867
P ×4 at 0.7288 0.8654 0.9104
P ×4 at 0.7623 0.4665 0.8751
P ×2 at 0.5000 0.2372 0.7500
O ×4 at 0.8982 0.7926 0.9774
O ×4 at 0.5885 0.3832 0.9319
O ×4 at 0.4454 0.9070 0.9300
O ×4 at 0.0572 0.4508 0.8922
O ×4 at 0.1311 0.9847 0.1338
O ×4 at 0.3086 0.3184 0.1451
O ×4 at 0.3079 0.6213 0.2044
O ×4 at 0.6781 0.8717 0.2019
Volume 312.6 Å³ per formula unit, formation energy -1522 kcal/mol

Fe9Ti7O24
Space group P1 (No. 1), 40 atoms in the conventional cell
Cell: a = 5.516 Å, b = 8.975 Å, c = 8.977 Å, α = 68.92 °, β = 85.06 °, γ = 85.06 °
Ti ×1 at 0.7938 0.5726 0.0733
Ti ×1 at 0.7913 0.0721 0.5751
Ti ×1 at 0.7087 0.4293 0.4252
Ti ×1 at 0.2923 0.5748 0.5716
Ti ×1 at 0.2084 0.9291 0.4271
Ti ×1 at 0.2138 0.4220 0.9261
Ti ×1 at 0.7017 0.9274 0.9277
Fe ×1 at 0.7096 0.1725 0.1773
Fe ×1 at 0.2856 0.0714 0.0723
Fe ×1 at 0.2116 0.6802 0.1740
Fe ×1 at 0.2894 0.3260 0.3204
Fe ×1 at 0.7924 0.8238 0.3202
Fe ×1 at 0.7918 0.3229 0.8225
Fe ×1 at 0.7123 0.6759 0.6798
Fe ×1 at 0.2080 0.1765 0.6804
Fe ×1 at 0.2855 0.8235 0.8225
O ×1 at 0.8494 0.3765 0.0359
O ×1 at 0.3543 0.2831 0.1147
O ×1 at 0.8401 0.7826 0.1123
O ×1 at 0.9809 0.4818 0.2804
O ×1 at 0.3494 0.8805 0.0201
O ×1 at 0.0019 0.0321 0.2222
O ×1 at 0.5244 0.5270 0.2179
O ×1 at 0.6637 0.2169 0.3797
O ×1 at 0.8404 0.2823 0.6080
O ×1 at 0.4797 0.9794 0.2826
O ×1 at 0.1510 0.1122 0.4806
O ×1 at 0.6516 0.6126 0.4798
O ×1 at 0.8515 0.8880 0.5230
O ×1 at 0.3538 0.3890 0.5192
O ×1 at 0.5215 0.0263 0.7182
O ×1 at 0.1602 0.7212 0.3882
O ×1 at 0.3417 0.7831 0.6137
O ×1 at 0.4851 0.4706 0.7833
O ×1 at 0.9720 0.9740 0.7812
O ×1 at 0.6526 0.1112 0.9817
O ×1 at 0.0270 0.5247 0.7185
O ×1 at 0.6592 0.7143 0.8873
O ×1 at 0.1481 0.2235 0.8812
O ×1 at 0.1445 0.6073 0.9744
Volume 412.4 Å³ per formula unit, formation energy -2268 kcal/mol

MgNi2O4
Space group P1 (No. 1), 42 atoms in the conventional cell
Cell: a = 5.779 Å, b = 5.779 Å, c = 14.209 Å, α = 89.85 °, β = 89.50 °, γ = 60.04 °
Mg ×1 at 0.6567 0.6695 0.9491
Mg ×1 at 0.9996 0.9947 0.6171
Mg ×1 at 0.3327 0.3344 0.6666
Mg ×1 at 0.3226 0.3366 0.2821
Mg ×1 at 0.9957 0.0034 0.9999
Mg ×1 at 0.0192 0.9878 0.3824
Ni ×1 at 0.1577 0.1734 0.8335
Ni ×1 at 0.1572 0.6769 0.8333
Ni ×1 at 0.5084 0.4916 0.5004
Ni ×1 at 0.6610 0.1730 0.8340
Ni ×1 at 0.5080 0.9939 0.5009
Ni ×1 at 0.6703 0.6627 0.3339
Ni ×1 at 0.6627 0.6757 0.7152
Ni ×1 at 0.8306 0.8331 0.1663
Ni ×1 at 0.0097 0.4915 0.4999
Ni ×1 at 0.8306 0.3348 0.1663
Ni ×1 at 0.3336 0.8326 0.1665
Ni ×1 at 0.3363 0.3342 0.0471
O ×1 at 0.8413 0.8556 0.9059
O ×1 at 0.0068 0.9798 0.7549
O ×1 at 0.8425 0.3044 0.9049
O ×1 at 0.2918 0.8562 0.9042
O ×1 at 0.1872 0.1773 0.5720
O ×1 at 0.0251 0.4931 0.7616
O ×1 at 0.3140 0.3393 0.4206
O ×1 at 0.4787 0.0365 0.7642
O ×1 at 0.3066 0.3760 0.9129
O ×1 at 0.1875 0.6290 0.5702
O ×1 at 0.6370 0.1783 0.5711
O ×1 at 0.4777 0.4963 0.7621
O ×1 at 0.5117 0.5194 0.2392
O ×1 at 0.3797 0.8077 0.4320
O ×1 at 0.8284 0.3583 0.4288
O ×1 at 0.6377 0.6809 0.0881
O ×1 at 0.7095 0.6415 0.5810
O ×1 at 0.5124 0.9653 0.2394
O ×1 at 0.9606 0.5183 0.2355
O ×1 at 0.8283 0.8072 0.4289
O ×1 at 0.6938 0.1521 0.0973
O ×1 at 0.1537 0.6972 0.0940
O ×1 at 0.0268 0.9859 0.2441
O ×1 at 0.1573 0.1501 0.0947
Volume 68.5 Å³ per formula unit, formation energy -260 kcal/mol

Tl2Cu3Se6O18
Space group P-1 (No. 2), 29 atoms in the conventional cell
Cell: a = 4.764 Å, b = 9.535 Å, c = 9.816 Å, α = 67.50 °, β = 81.41 °, γ = 77.88 °
Tl ×2 at 0.4472 0.3120 0.6790
Cu ×2 at 0.2061 0.5331 0.0863
Cu ×1 at 0.0000 0.0000 0.0000
Se ×2 at 0.6172 0.7907 0.9597
Se ×2 at 0.9057 0.9241 0.3576
Se ×2 at 0.3054 0.6465 0.6763
O ×2 at 0.8889 0.6419 0.9573
O ×2 at 0.5793 0.5781 0.5759
O ×2 at 0.2662 0.1455 0.9210
O ×2 at 0.9752 0.0377 0.1805
O ×2 at 0.8686 0.5086 0.2721
O ×2 at 0.3655 0.7042 0.0937
O ×2 at 0.4691 0.6189 0.8275
O ×2 at 0.4384 0.1040 0.6353
O ×2 at 0.9259 0.2551 0.6333
Volume 401.6 Å³ per formula unit, formation energy -606 kcal/mol

RhSb
Space group Pnma (No. 62), 8 atoms in the conventional cell
Cell: a = 5.954 Å, b = 3.854 Å, c = 6.298 Å
Sb ×4 at 0.8050 0.2500 0.5912
Rh ×4 at 0.9923 0.2500 0.1937
Volume 36.1 Å³ per formula unit, formation energy -26 kcal/mol

---

## Crystal structure (±0.7 kcal/mol per atom)

Rb2S3
Space group Cmc2_1 (No. 36), 20 atoms in the conventional cell
Cell: a = 7.462 Å, b = 10.265 Å, c = 7.610 Å
Rb ×4 at 0.5000 0.0720 0.3144; neighbours 10 S at 3.31–4.22 Å
Rb ×4 at 0.5000 0.6044 0.0388; neighbours 11 S at 3.21–4.25 Å
S ×8 at 0.2227 0.8376 0.1532; neighbours 1 S at 2.09 Å, 6 Rb at 3.28–3.43 Å
S ×4 at 0.5000 0.7067 0.4977; neighbours 2 S at 2.09 Å, 9 Rb at 3.21–4.25 Å
Volume 145.8 Å³ per formula unit, formation energy −113 kcal/mol